## Crystal structures (computed, ±5 kJ/mol per atom)

Li4CoMn3O8
Space group C2/m (No. 12), 32 atoms in the conventional cell
Cell: a = 10.443 Å, b = 5.603 Å, c = 5.227 Å, β = 113.96 °
Li ×4 at 0.2500 0.2500 0.0000; neighbours 6 O at 2.08–2.16 Å
Li ×4 at 0.2471 0.5000 0.5259; neighbours 5 O at 2.03–2.12 Å
Mn ×2 at 0.0000 0.5000 0.0000; neighbours 6 O at 1.92–2.22 Å
Mn ×4 at 0.0000 0.2501 0.5000; neighbours 6 O at 1.92–2.22 Å, 2 Mn at 2.80 Å
Co ×2 at 0.0000 0.0000 0.0000; neighbours 6 O at 1.93–1.97 Å
O ×8 at 0.1177 0.2505 0.2289; neighbours 2 Mn at 1.92–2.22 Å, 1 Co at 1.93 Å, 3 Li at 2.03–2.16 Å
O ×4 at 0.1166 0.5000 0.7270; neighbours 3 Mn at 1.92–2.22 Å, 3 Li at 2.03–2.08 Å
O ×4 at 0.1024 0.0000 0.7565; neighbours 2 Mn at 1.93 Å, 1 Co at 1.97 Å, 2 Li at 2.09 Å
Volume 139.7 Å³ per formula unit, formation energy -3189 kJ/mol

AlH3O3
Space group P1 (No. 1), 56 atoms in the conventional cell
Cell: a = 4.999 Å, b = 8.638 Å, c = 9.351 Å, α = 82.94 °, β = 89.95 °, γ = 89.52 °
Al ×1 at 0.9249 0.1910 0.5181; neighbours 6 O at 1.78–2.11 Å
Al ×1 at 0.5645 0.6951 0.4863; neighbours 6 O at 1.78–2.17 Å
Al ×1 at 0.5400 0.8189 0.9929; neighbours 6 O at 1.87–1.95 Å
Al ×1 at 0.9638 0.3180 0.0008; neighbours 6 O at 1.83–1.92 Å
Al ×1 at 0.0156 0.8636 0.4903; neighbours 6 O at 1.82–2.04 Å
Al ×1 at 0.4678 0.3635 0.5133; neighbours 6 O at 1.82–2.08 Å
Al ×1 at 0.4779 0.1471 0.0016; neighbours 6 O at 1.84–1.95 Å
Al ×1 at 0.0347 0.6491 0.9974; neighbours 6 O at 1.88–1.90 Å
H ×1 at 0.8111 0.4766 0.6254; neighbours 1 O at 0.97 Å
H ×1 at 0.6689 0.0023 0.3907; neighbours 1 O at 0.97 Å
H ×1 at 0.3165 0.4595 0.8716; neighbours 1 O at 0.97 Å
H ×1 at 0.1681 0.9404 0.1023; neighbours 1 O at 0.97 Å
H ×1 at 0.1594 0.5864 0.3926; neighbours 1 O at 0.99 Å
H ×1 at 0.3127 0.0459 0.6231; neighbours 1 O at 0.98 Å
H ×1 at 0.6821 0.5151 0.1117; neighbours 1 O at 0.97 Å
H ×1 at 0.6295 0.0425 0.7837; neighbours 1 O at 0.98 Å
H ×1 at 0.1460 0.8923 0.8281; neighbours 1 O at 0.96 Å
H ×1 at 0.3690 0.3836 0.1163; neighbours 1 O at 0.96 Å
H ×1 at 0.3506 0.8866 0.2944; neighbours 1 O at 0.97 Å
H ×1 at 0.1628 0.2945 0.7082; neighbours 1 O at 0.98 Å
H ×1 at 0.8169 0.1202 0.2093; neighbours 1 O at 0.97 Å
H ×1 at 0.6634 0.6022 0.8377; neighbours 1 O at 0.96 Å
H ×1 at 0.1478 0.5947 0.6449; neighbours 1 O at 0.97 Å
H ×1 at 0.2473 0.7338 0.7228; neighbours 1 O at 1.00 Å
H ×1 at 0.3486 0.1169 0.4010; neighbours 1 O at 0.97 Å
H ×1 at 0.2597 0.2477 0.2777; neighbours 1 O at 1.02 Å
H ×1 at 0.6555 0.2984 0.7926; neighbours 1 O at 0.98 Å
H ×1 at 0.8537 0.7686 0.2072; neighbours 1 O at 1.00 Å
H ×1 at 0.8203 0.4091 0.3073; neighbours 1 O at 0.96 Å
H ×1 at 0.7322 0.7932 0.7074; neighbours 1 O at 0.97 Å
H ×1 at 0.3573 0.6238 0.2027; neighbours 1 O at 0.98 Å
H ×1 at 0.0328 0.0966 0.8799; neighbours 1 O at 0.97 Å
O ×1 at 0.6282 0.5139 0.6158; neighbours 1 H at 0.97 Å, 2 Al at 1.88 Å
O ×1 at 0.8509 0.0397 0.3894; neighbours 1 H at 0.97 Å, 2 Al at 1.87–1.92 Å
O ×1 at 0.1323 0.4875 0.8880; neighbours 1 H at 0.97 Å, 2 Al at 1.89 Å
O ×1 at 0.3599 0.9584 0.1058; neighbours 1 H at 0.97 Å, 2 Al at 1.89–1.92 Å
O ×1 at 0.3488 0.5527 0.3961; neighbours 1 H at 0.99 Å, 2 Al at 1.91–1.94 Å
O ×1 at 0.1257 0.0184 0.6115; neighbours 1 H at 0.98 Å, 2 Al at 1.91–1.94 Å
O ×1 at 0.8663 0.4806 0.1088; neighbours 1 H at 0.97 Å, 2 Al at 1.89 Å
O ×1 at 0.6416 0.0075 0.8872; neighbours 1 H at 0.98 Å, 2 Al at 1.87–1.89 Å
O ×1 at 0.6235 0.1956 0.6193; neighbours 2 Al at 1.78–1.82 Å
O ×1 at 0.8681 0.7211 0.3862; neighbours 2 Al at 1.78–1.82 Å
O ×1 at 0.2319 0.7998 0.8760; neighbours 1 H at 0.96 Å, 2 Al at 1.90 Å
O ×1 at 0.2819 0.2844 0.1165; neighbours 1 H at 0.96 Å, 2 Al at 1.92–1.95 Å
O ×1 at 0.3547 0.8727 0.3995; neighbours 1 H at 0.97 Å, 2 Al at 1.89–1.94 Å
O ×1 at 0.1349 0.3407 0.6088; neighbours 1 H at 0.98 Å, 2 Al at 1.89–1.95 Å
O ×1 at 0.7826 0.1618 0.1097; neighbours 1 H at 0.97 Å, 2 Al at 1.83 Å
O ×1 at 0.7315 0.6905 0.8794; neighbours 1 H at 0.96 Å, 2 Al at 1.88 Å
O ×1 at 0.2172 0.6998 0.6254; neighbours 2 H at 0.97–1.00 Å, 2 Al at 2.04–2.17 Å
O ×1 at 0.2682 0.2203 0.3868; neighbours 2 H at 0.97–1.02 Å, 2 Al at 2.08–2.11 Å
O ×1 at 0.6429 0.3207 0.8927; neighbours 1 H at 0.98 Å, 2 Al at 1.90 Å
O ×1 at 0.8571 0.7944 0.0995; neighbours 1 H at 1.00 Å, 2 Al at 1.87 Å
O ×1 at 0.7648 0.3496 0.3962; neighbours 1 H at 0.96 Å, 2 Al at 1.85 Å
O ×1 at 0.7100 0.8293 0.6059; neighbours 1 H at 0.97 Å, 2 Al at 1.86–1.88 Å
O ×1 at 0.3624 0.6396 0.0976; neighbours 1 H at 0.98 Å, 2 Al at 1.88–1.95 Å
O ×1 at 0.1537 0.1802 0.8934; neighbours 1 H at 0.97 Å, 2 Al at 1.90–1.91 Å
Volume 50.1 Å³ per formula unit, formation energy -1309 kJ/mol

LiScF4
Space group I4_1/a (No. 88), 24 atoms in the conventional cell, origin choice 2
Cell: a = 4.951 Å, c = 9.999 Å
Li ×4 at 0.0000 0.7500 0.3750; neighbours 4 F at 1.85 Å
Sc ×4 at 0.5000 0.7500 0.6250; neighbours 8 F at 2.09–2.17 Å
F ×16 at 0.2878 0.9248 0.4559; neighbours 1 Li at 1.85 Å, 2 Sc at 2.09–2.17 Å
Volume 61.3 Å³ per formula unit, formation energy -2276 kJ/mol

Ho2SbO2
Space group I4/mmm (No. 139), 10 atoms in the conventional cell
Cell: a = 3.802 Å, c = 12.986 Å
Ho ×4 at 0.0000 0.0000 0.3365; neighbours 4 O at 2.21 Å, 4 Sb at 3.43 Å
Sb ×2 at 0.5000 0.5000 0.5000; neighbours 8 Ho at 3.43 Å
O ×4 at 0.0000 0.5000 0.2500; neighbours 4 Ho at 2.21 Å
Volume 93.9 Å³ per formula unit, formation energy -1442 kJ/mol

Zn3P6N12Cl
Space group Cm (No. 8), 44 atoms in the conventional cell
Cell: a = 8.186 Å, b = 11.627 Å, c = 7.083 Å, β = 124.62 °
Zn ×4 at 0.1793 0.1780 0.0022; neighbours 3 N at 1.98–1.99 Å, 1 Cl at 2.45 Å
Zn ×2 at 0.9976 0.0000 0.3569; neighbours 3 N at 1.96–1.98 Å, 1 Cl at 2.47 Å
P ×4 at 0.3731 0.8709 0.7460; neighbours 4 N at 1.61–1.65 Å
P ×4 at 0.4984 0.2481 0.4930; neighbours 4 N at 1.58–1.65 Å
P ×4 at 0.6240 0.8761 0.2548; neighbours 4 N at 1.58–1.66 Å
N ×4 at 0.5729 0.1363 0.4378; neighbours 2 P at 1.58 Å
N ×2 at 0.4543 0.0000 0.7437; neighbours 2 P at 1.65 Å
N ×4 at 0.5000 0.7725 0.7234; neighbours 2 P at 1.61–1.64 Å, 1 Zn at 1.99 Å
N ×4 at 0.7756 0.7790 0.2702; neighbours 2 P at 1.63 Å, 1 Zn at 1.98 Å
N ×4 at 0.4133 0.1382 0.9973; neighbours 2 P at 1.62–1.66 Å, 1 Zn at 1.99 Å
N ×4 at 0.1369 0.8633 0.5495; neighbours 2 P at 1.62–1.65 Å, 1 Zn at 1.98 Å
N ×2 at 0.7250 0.0000 0.2754; neighbours 2 P at 1.63 Å, 1 Zn at 1.96 Å
Cl ×2 at 0.0361 0.0000 0.0354; neighbours 3 Zn at 2.45 Å
Volume 277.4 Å³ per formula unit, formation energy -1031 kJ/mol

Na10Ca4Ga4Si3S9O48
Space group P1 (No. 1), 234 atoms in the conventional cell
Cell: a = 8.884 Å, b = 15.354 Å, c = 22.699 Å, α = 95.92 °, β = 91.49 °, γ = 91.99 °
Na: neighbours 6 to 8 O at 2.18–3.05 Å
Ca: neighbours 6 to 8 O at 2.15–3.15 Å
Ga: neighbours 4 to 5 O at 1.77–2.09 Å
Si: neighbours 4 O at 1.59–1.70 Å
S: neighbours 4 O at 1.44–1.54 Å
O: neighbours 0 to 1 S at 1.44–1.54 Å, 0 to 1 Ca at 2.15–3.15 Å, 0 to 3 Na at 2.18–3.05 Å, 0 to 1 Si at 1.59–1.70 Å, 0 to 1 Ga at 1.77–2.09 Å
Volume 1025.6 Å³ per formula unit, formation energy -16812 kJ/mol

Sr4CaCr2S2O6
Space group P-4m2 (No. 115), 15 atoms in the conventional cell
Cell: a = 3.896 Å, c = 16.361 Å
Sr ×2 at 0.5000 0.0000 0.7055; neighbours 4 O at 2.51 Å, 4 S at 3.13 Å
Sr ×2 at 0.5000 0.0000 0.9176; neighbours 9 O at 2.44–2.77 Å
Ca ×1 at 0.0000 0.0000 0.5000; neighbours 4 S at 2.70 Å
Cr ×2 at 0.0000 0.5000 0.8186; neighbours 5 O at 1.88–1.97 Å
S ×2 at 0.0000 0.5000 0.6146; neighbours 2 Ca at 2.70 Å, 4 Sr at 3.13 Å
O ×2 at 0.5000 0.5000 0.8024; neighbours 2 Cr at 1.97 Å, 4 Sr at 2.51–2.71 Å
O ×2 at 0.0000 0.0000 0.8022; neighbours 2 Cr at 1.97 Å, 4 Sr at 2.51–2.71 Å
O ×2 at 0.0000 0.5000 0.9335; neighbours 1 Cr at 1.88 Å, 5 Sr at 2.44–2.77 Å
Volume 248.3 Å³ per formula unit, formation energy -3858 kJ/mol

Na14Al8Si7S5O48
Space group P1 (No. 1), 246 atoms in the conventional cell
Cell: a = 8.622 Å, b = 14.950 Å, c = 21.196 Å, α = 89.56 °, β = 89.83 °, γ = 89.96 °
Na: neighbours 6 to 8 O at 2.23–3.05 Å
Al: neighbours 5 to 6 O at 1.74–2.33 Å
Si: neighbours 4 O at 1.60–1.68 Å
S: neighbours 4 O at 1.44–1.50 Å
O: neighbours 0 to 1 Si at 1.60–1.68 Å, 0 to 1 Al at 1.74–2.33 Å, 0 to 4 Na at 2.23–3.05 Å, 0 to 1 S at 1.44–1.50 Å
Volume 910.6 Å³ per formula unit, formation energy -20751 kJ/mol